## Crystal structures (computed, machine-learned potential, ±0.05 eV per atom)

### ScGe
Space group Cmcm (No. 63), 8 atoms in the conventional cell
Cell: a = 3.992 Å, b = 10.032 Å, c = 3.755 Å
Sc ×4 at 0.5000 0.1364 0.7500; neighbours 7 Ge at 2.74–3.02 Å, 10 Sc at 3.32–3.99 Å
Ge ×4 at 0.5000 0.4100 0.7500; neighbours 2 Ge at 2.61 Å, 7 Sc at 2.74–3.02 Å
Volume 37.6 Å³ per formula unit, formation energy -1.75 eV per formula unit

---

### Zn11Fe25O48
Space group Cm (No. 8), 168 atoms in the conventional cell
Cell: a = 10.293 Å, b = 17.828 Å, c = 10.293 Å, β = 109.47 °
Zn ×2 at 0.8542 0.5000 0.5627; neighbours 4 O at 1.97 Å
Zn ×4 at 0.4792 0.6667 0.9376; neighbours 4 O at 1.97 Å
Zn ×4 at 0.3542 0.6667 0.5624; neighbours 4 O at 1.97 Å
Zn ×4 at 0.4791 0.8331 0.4374; neighbours 4 O at 1.97 Å
Zn ×2 at 0.4792 0.5000 0.4374; neighbours 4 O at 1.97 Å
Zn ×4 at 0.8542 0.3334 0.0625; neighbours 4 O at 1.97 Å
Zn ×2 at 0.3540 0.5000 0.0625; neighbours 4 O at 1.97 Å
Fe ×2 at 0.9792 0.5000 0.9375; neighbours 4 O at 2.00 Å
Fe ×4 at 0.1670 0.4163 0.7496; neighbours 6 O at 2.01 Å
Fe ×4 at 0.1668 0.7502 0.7500; neighbours 6 O at 2.01 Å
Fe ×2 at 0.9167 0.5000 0.2510; neighbours 6 O at 2.01 Å
Fe ×4 at 0.4168 0.8329 0.7495; neighbours 6 O at 2.01 Å
Fe ×4 at 0.6667 0.3335 0.4999; neighbours 6 O at 2.02 Å
Fe ×2 at 0.1665 0.5000 0.5003; neighbours 6 O at 2.01 Å
Fe ×2 at 0.4164 0.5000 0.7501; neighbours 6 O at 2.01 Å
Fe ×4 at 0.6658 0.4166 0.7496; neighbours 6 O at 2.01 Å
Fe ×4 at 0.1671 0.4166 0.2509; neighbours 6 O at 2.01 Å
Fe ×4 at 0.1665 0.7500 0.2499; neighbours 6 O at 2.01 Å
Fe ×4 at 0.4167 0.6666 0.2499; neighbours 6 O at 2.02 Å
Fe ×4 at 0.1671 0.6672 1.0000; neighbours 6 O at 2.01 Å
Fe ×4 at 0.6667 0.5834 0.2500; neighbours 6 O at 2.02 Å
Fe ×2 at 0.6657 0.5000 0.0000; neighbours 6 O at 2.01 Å
O ×4 at 0.7865 0.4096 0.6305; neighbours 1 Zn at 1.97 Å, 3 Fe at 2.02 Å
O ×4 at 0.0478 0.5915 0.8689; neighbours 4 Fe at 2.00 Å
O ×4 at 0.0471 0.6670 0.6405; neighbours 1 Zn at 1.97 Å, 3 Fe at 2.02 Å
O ×4 at 0.2762 0.6670 0.8696; neighbours 1 Zn at 1.97 Å, 3 Fe at 2.01 Å
O ×4 at 0.7866 0.3336 0.8591; neighbours 1 Zn at 1.97 Å, 3 Fe at 2.02 Å
O ×2 at 0.0576 0.5000 0.6307; neighbours 1 Zn at 1.97 Å, 3 Fe at 2.02 Å
O ×2 at 0.2859 0.5000 0.8591; neighbours 1 Zn at 1.97 Å, 3 Fe at 2.02 Å
O ×4 at 0.2864 0.7570 0.6300; neighbours 1 Zn at 1.97 Å, 3 Fe at 2.01 Å
O ×4 at 0.2864 0.4236 0.6303; neighbours 1 Zn at 1.97 Å, 3 Fe at 2.01 Å
O ×4 at 0.7864 0.4238 0.1303; neighbours 1 Zn at 1.97 Å, 3 Fe at 2.02 Å
O ×4 at 0.0470 0.5764 0.3704; neighbours 1 Zn at 1.97 Å, 3 Fe at 2.01 Å
O ×4 at 0.5472 0.7567 0.8696; neighbours 1 Zn at 1.97 Å, 3 Fe at 2.01 Å
O ×4 at 0.5463 0.5763 0.8697; neighbours 1 Zn at 1.97 Å, 3 Fe at 2.01 Å
O ×2 at 0.2761 0.5000 0.3704; neighbours 1 Zn at 1.97 Å, 3 Fe at 2.02 Å
O ×4 at 0.2759 0.8333 0.3697; neighbours 1 Zn at 1.97 Å, 3 Fe at 2.02 Å
O ×2 at 0.5463 0.5000 0.6405; neighbours 1 Zn at 1.97 Å, 3 Fe at 2.02 Å
O ×2 at 0.0477 0.5000 0.1433; neighbours 4 Fe at 2.00 Å
O ×2 at 0.7734 0.5000 0.8690; neighbours 4 Fe at 2.00 Å
O ×4 at 0.0576 0.6666 0.1302; neighbours 1 Zn at 1.97 Å, 3 Fe at 2.02 Å
O ×4 at 0.2865 0.6667 0.3593; neighbours 1 Zn at 1.97 Å, 3 Fe at 2.01 Å
O ×4 at 0.5574 0.6666 0.6300; neighbours 1 Zn at 1.97 Å, 3 Fe at 2.01 Å
O ×4 at 0.2862 0.4096 0.1302; neighbours 1 Zn at 1.97 Å, 3 Fe at 2.02 Å
O ×4 at 0.2866 0.7431 0.1303; neighbours 1 Zn at 1.97 Å, 3 Fe at 2.01 Å
O ×4 at 0.5469 0.7429 0.3696; neighbours 1 Zn at 1.97 Å, 3 Fe at 2.01 Å
O ×4 at 0.5470 0.4097 0.3697; neighbours 1 Zn at 1.97 Å, 3 Fe at 2.02 Å
O ×4 at 0.5470 0.6666 0.1408; neighbours 1 Zn at 1.97 Å, 3 Fe at 2.02 Å
O ×2 at 0.7863 0.5000 0.3594; neighbours 1 Zn at 1.97 Å, 3 Fe at 2.01 Å
O ×2 at 0.5573 0.5000 0.1304; neighbours 1 Zn at 1.97 Å, 3 Fe at 2.01 Å
Volume 890.3 Å³ per formula unit, formation energy -147.66 eV per formula unit

---

### Li3W2P3O12
Space group P2_1/c (No. 14), 80 atoms in the conventional cell
Cell: a = 8.487 Å, b = 8.865 Å, c = 14.763 Å, β = 124.89 °
Li ×4 at 0.0817 0.5162 0.1495; neighbours 4 O at 1.94–1.97 Å
Li ×4 at 0.7321 0.0930 0.8148; neighbours 4 O at 1.93–2.04 Å
Li ×4 at 0.1475 0.7782 0.3213; neighbours 5 O at 1.97–2.46 Å
P ×4 at 0.9670 0.2511 0.0123; neighbours 4 O at 1.52–1.54 Å
P ×4 at 0.5431 0.3837 0.6546; neighbours 4 O at 1.50–1.56 Å
P ×4 at 0.2351 0.1073 0.3501; neighbours 4 O at 1.51–1.56 Å
W ×4 at 0.3634 0.0314 0.6079; neighbours 6 O at 2.07–2.15 Å
W ×4 at 0.1461 0.4608 0.3895; neighbours 6 O at 2.05–2.12 Å
O ×4 at 0.0008 0.8704 0.0483; neighbours 1 P at 1.52 Å, 1 Li at 2.02 Å, 1 W at 2.08 Å
O ×4 at 0.5540 0.8851 0.6032; neighbours 1 P at 1.51 Å, 1 W at 2.11 Å
O ×4 at 0.8505 0.6666 0.8974; neighbours 1 P at 1.53 Å, 1 Li at 1.97 Å, 1 W at 2.14 Å
O ×4 at 0.2483 0.5712 0.3049; neighbours 1 P at 1.56 Å, 2 Li at 1.95–2.10 Å, 1 W at 2.12 Å
O ×4 at 0.8269 0.3613 0.9202; neighbours 1 P at 1.54 Å, 1 Li at 1.94 Å, 1 W at 2.07 Å
O ×4 at 0.1357 0.9905 0.2541; neighbours 1 P at 1.56 Å, 2 Li at 2.04–2.10 Å, 1 W at 2.12 Å
O ×4 at 0.5636 0.2128 0.6799; neighbours 1 P at 1.55 Å, 2 Li at 1.97–2.46 Å, 1 W at 2.13 Å
O ×4 at 0.4054 0.4089 0.5330; neighbours 1 P at 1.50 Å, 1 W at 2.05 Å
O ×4 at 0.1296 0.2586 0.3075; neighbours 1 P at 1.53 Å, 1 Li at 2.01 Å, 1 W at 2.12 Å
O ×4 at 0.8691 0.1833 0.0636; neighbours 1 P at 1.53 Å, 1 Li at 1.97 Å, 1 W at 2.12 Å
O ×4 at 0.4868 0.4752 0.7203; neighbours 1 P at 1.54 Å, 1 Li at 1.93 Å, 1 W at 2.15 Å
O ×4 at 0.1967 0.0461 0.4340; neighbours 1 P at 1.55 Å, 1 Li at 1.96 Å, 1 W at 2.11 Å
Volume 227.8 Å³ per formula unit, formation energy -44.94 eV per formula unit


## Crystal structures (±0.05 eV/atom)

YZnGa
Space group P6_3mc (No. 186), 6 atoms in the conventional cell
Cell: a = 4.385 Å, c = 7.136 Å
Y ×2 at 0.0000 0.0000 0.0009; neighbours 6 Zn at 2.96–3.25 Å, 6 Ga at 2.97–3.23 Å, 8 Y at 3.57–4.38 Å
Zn ×2 at 0.6667 0.3333 0.2161; neighbours 3 Ga at 2.58 Å, 6 Y at 2.96–3.25 Å
Ga ×2 at 0.6667 0.3333 0.7830; neighbours 3 Zn at 2.58 Å, 6 Y at 2.97–3.23 Å
Volume 59.4 Å³ per formula unit, formation energy -0.662 eV/atom
Same arrangement of atoms: EuAuBi, DyZnAl, LaZnIn, NdPtSb

Ti2CrAl
Space group F-43m (No. 216), 16 atoms in the conventional cell
Cell: a = 6.286 Å
Ti ×4 at 0.2500 0.7500 0.2500; neighbours 4 Ti at 2.72 Å, 4 Al at 2.72 Å, 6 Cr at 3.14 Å
Ti ×4 at 0.0000 0.0000 0.0000; neighbours 4 Cr at 2.72 Å, 4 Ti at 2.72 Å, 6 Al at 3.14 Å
Al ×4 at 0.5000 0.5000 0.5000; neighbours 10 Ti at 2.72–3.14 Å, 4 Cr at 2.72 Å
Cr ×4 at 0.2500 0.7500 0.7500; neighbours 4 Al at 2.72 Å, 10 Ti at 2.72–3.14 Å
Volume 62.1 Å³ per formula unit, formation energy -0.098 eV/atom
Same arrangement of atoms: Li2IrIn, Li2PtIn, HfCuHg2, Li2PtSn

BeNi2Si
Space group Fm-3m (No. 225), 16 atoms in the conventional cell
Cell: a = 5.418 Å
Be ×4 at 0.5000 0.5000 0.5000; neighbours 8 Ni at 2.35 Å
Si ×4 at 0.0000 0.0000 0.0000; neighbours 8 Ni at 2.35 Å
Ni ×8 at 0.7500 0.7500 0.2500; neighbours 4 Be at 2.35 Å, 4 Si at 2.35 Å, 6 Ni at 2.71 Å
Volume 39.8 Å³ per formula unit, formation energy -0.510 eV/atom
Same arrangement of atoms: LiTm2Pt, LiPm2Ga, Ce2HgSn, Lu2CuZn